Polymorphs of Ba5P4 (computed, ±7 meV/atom)

A) Pnma, 286.3 Å³ per formula unit, energy above the lowest 0 meV/atom
   Ba: 6 P at 3.25–3.49 Å, 8 Ba at 3.91–3.99 Å
   Ba: 6 P at 3.18–3.65 Å, 11 Ba at 3.69–5.24 Å
   Ba: 6 P at 3.19–3.73 Å, 11 Ba at 3.69–5.24 Å
   P: 1 P at 2.32 Å, 8 Ba at 3.32–3.73 Å
   P: 1 P at 2.32 Å, 8 Ba at 3.31–3.65 Å
   P: 7 Ba at 3.18–3.29 Å

B) Cmce, 286.4 Å³ per formula unit, energy above the lowest 0 meV/atom
   Ba: 6 P at 3.18–3.69 Å, 12 Ba at 3.69–5.36 Å
   Ba: 6 P at 3.25–3.47 Å, 8 Ba at 3.92–3.97 Å
   P: 7 Ba at 3.18–3.25 Å
   P: 1 P at 2.32 Å, 8 Ba at 3.31–3.69 Å

Polymorphs of Ba2P6O17 (±16 kJ/mol)

1) P2_1, 346.3 Å³ per formula unit, relative energy 0.0 kJ/mol; a = 7.330 Å, b = 13.286 Å, c = 7.389 Å, β = 105.7 °
   Ba: 9 to 10 O at 2.61–3.57 Å
   P: 4 O at 1.45–1.64 Å
   O: 1 to 2 P at 1.45–1.64 Å, 0 to 2 Ba at 2.61–3.57 Å
2) Pc, 441.5 Å³ per formula unit, relative energy 87.2 kJ/mol; a = 6.342 Å, b = 18.723 Å, c = 7.807 Å, β = 107.7 °
   Ba: 6 O at 2.52–2.85 Å
   P: 4 O at 1.46–1.63 Å
   O: 1 to 2 P at 1.46–1.63 Å, 0 to 2 Ba at 2.52–2.85 Å

Polymorphs of Ba2P2O7 (±7 kJ/mol)

a) Amm2, 177.4 Å³ per formula unit, energy above the lowest 44.2 kJ/mol
   Ba: 9 to 11 O at 2.68–3.30 Å
   P: 4 O at 1.51–1.62 Å
   O: 1 to 2 P at 1.51–1.62 Å, 1 to 3 Ba at 2.68–3.30 Å
b) Pnma, 177.8 Å³ per formula unit, energy above the lowest 0.0 kJ/mol
   Ba: 9 O at 2.58–3.06 Å
   P: 4 O at 1.51–1.61 Å
   O: 1 to 2 P at 1.51–1.61 Å, 0 to 3 Ba at 2.58–3.06 Å

Polymorphs of Ba3P4O13 (±3 kcal/mol)

a) P1, 321.5 Å³ per formula unit, relative energy 289.3 kcal/mol; a = 6.780 Å, b = 7.186 Å, c = 7.417 Å, α = 92.3 °, β = 106.3 °, γ = 110.3 °
   Ba: 7 to 10 O at 2.59–3.61 Å
   P: 3 to 4 O at 1.49–1.88 Å, 0 to 1 P at 2.19 Å
   O: 0 to 1 O at 1.45–1.47 Å, 1 P at 1.49–1.88 Å, 0 to 3 Ba at 2.59–3.61 Å
b) P-1, 297.5 Å³ per formula unit, relative energy 0.0 kcal/mol; a = 7.538 Å, b = 8.602 Å, c = 10.534 Å, α = 108.1 °, β = 104.6 °, γ = 102.5 °
   Ba: 9 to 12 O at 2.65–3.61 Å
   P: 4 O at 1.49–1.65 Å
   O: 1 to 2 P at 1.49–1.65 Å, 0 to 3 Ba at 2.65–3.61 Å
c) P1, 298.5 Å³ per formula unit, relative energy 0.7 kcal/mol; a = 5.665 Å, b = 7.217 Å, c = 7.980 Å, α = 83.5 °, β = 76.1 °, γ = 70.6 °
   Ba: 8 to 10 O at 2.67–3.53 Å
   P: 4 O at 1.49–1.64 Å
   O: 1 to 2 P at 1.49–1.64 Å, 0 to 3 Ba at 2.67–3.53 Å

BaA2P2, A = Fe, Ru and Os, space group I4/mmm (No. 139) (±0.05 eV/atom)

compound	a (Å)	c (Å)	energy of formation (eV/atom)
BaFe2P2	3.824	12.256	-0.831
BaRu2P2	4.021	12.000	-0.957
BaOs2P2	4.021	12.124	-0.662

BaXP, X = Cu, Ag and Au, space group P6_3/mmc (No. 194)

BaCuP: a 4.220 Å; c 8.967 Å; volume per formula unit 69.2 Å³; X–P distance 2.44 Å; formation energy from the elements -0.900 eV/atom. BaAgP: a 4.480 Å; c 8.781 Å; volume per formula unit 76.3 Å³; X–P distance 2.59 Å; formation energy from the elements -0.856 eV/atom. BaAuP: a 4.386 Å; c 8.986 Å; volume per formula unit 74.9 Å³; X–P distance 2.53 Å; formation energy from the elements -0.952 eV/atom.

Polymorphs of Ba3P2 (±7 meV/atom)

1) Immm, 218.8 Å³ per formula unit, energy above the lowest 129 meV/atom
   Ba: 4 P at 3.17–3.24 Å, 11 Ba at 4.14–4.97 Å
   Ba: 4 P at 3.25 Å, 12 Ba at 4.39–4.97 Å
   P: 6 Ba at 3.17–3.25 Å
2) I-42d, 172.7 Å³ per formula unit, energy above the lowest 0 meV/atom
   Ba: 6 P at 3.16–3.79 Å, 11 Ba at 3.70–4.67 Å
   Ba: 5 P at 3.10–3.54 Å, 11 Ba at 3.64–4.87 Å
   Ba: 5 P at 3.22–3.50 Å, 11 Ba at 3.56–4.90 Å
   P: 8 Ba at 3.16–3.50 Å
   P: 8 Ba at 3.21–3.59 Å
   P: 8 Ba at 3.10–3.79 Å

Polymorphs of Ba3P6O26 (±20 kJ/mol)

a) C2/c, 461.0 Å³ per formula unit, relative energy 0.0 kJ/mol
   Ba: 12 to 14 O at 2.71–3.60 Å
   P: 4 O at 1.47–1.64 Å
   O: 0 to 2 P at 1.47–1.64 Å, 0 to 2 Ba at 2.71–3.60 Å, 0 to 2 O at 1.25–1.50 Å

b) C2/c, 520.8 Å³ per formula unit, relative energy 163.3 kJ/mol
   Ba: 10 to 11 O at 2.60–3.50 Å
   P: 4 O at 1.47–1.63 Å
   O: 0 to 2 P at 1.47–1.63 Å, 0 to 2 Ba at 2.60–3.50 Å, 0 to 2 O at 1.25–1.28 Å